Relaxed crystal structures (computed, ±0.7 kcal/mol per atom)

PtRe2N4O8
Space group P1 (No. 1), 15 atoms in the conventional cell
Cell: a = 5.257 Å, b = 5.629 Å, c = 8.103 Å, α = 106.29 °, β = 91.65 °, γ = 90.35 °
Re ×1 at 0.3244 0.5964 0.2857; neighbours 1 N at 1.73 Å, 3 O at 1.74–1.81 Å
Re ×1 at 0.5262 0.4010 0.7551; neighbours 3 O at 1.71–1.82 Å, 1 N at 1.77 Å
Pt ×1 at 0.5481 0.9985 0.0299; neighbours 3 N at 1.96–2.10 Å, 2 O at 1.97 Å
N ×1 at 0.9275 0.9769 0.7375; neighbours 1 O at 1.09 Å
N ×1 at 0.9174 0.0426 0.1413; neighbours 1 O at 1.12 Å, 1 Pt at 2.10 Å
N ×1 at 0.6455 0.2080 0.8775; neighbours 1 Re at 1.77 Å, 1 Pt at 2.01 Å
N ×1 at 0.4300 0.7672 0.1534; neighbours 1 Re at 1.73 Å, 1 Pt at 1.96 Å
O ×1 at 0.9936 0.5953 0.2761; neighbours 1 Re at 1.74 Å
O ×1 at 0.1987 0.3905 0.7516; neighbours 1 Re at 1.72 Å
O ×1 at 0.4232 0.2767 0.2151; neighbours 1 Re at 1.81 Å, 1 Pt at 1.97 Å
O ×1 at 0.6566 0.7137 0.8397; neighbours 1 Re at 1.82 Å, 1 Pt at 1.99 Å
O ×1 at 0.9321 0.0824 0.2845; neighbours 1 N at 1.12 Å
O ×1 at 0.9050 0.9449 0.5984; neighbours 1 N at 1.09 Å
O ×1 at 0.6478 0.2719 0.5565; neighbours 1 Re at 1.71 Å
O ×1 at 0.4239 0.7338 0.4977; neighbours 1 Re at 1.74 Å
Volume 230.1 Å³ per formula unit, formation energy -145 kcal/mol

Ba4In2Te2Se5
Space group P4/mbm (No. 127), 26 atoms in the conventional cell
Cell: a = 8.541 Å, c = 11.264 Å
Ba ×4 at 0.6548 0.1548 0.0000; neighbours 8 Se at 3.16–3.49 Å
Ba ×4 at 0.5000 0.5000 0.7132; neighbours 5 Se at 3.23–3.36 Å, 4 Te at 3.95 Å
In ×4 at 0.5000 0.0000 0.6546; neighbours 2 Se at 2.54 Å, 2 Te at 2.80 Å
Te ×4 at 0.6818 0.1818 0.5000; neighbours 2 In at 2.80 Å, 4 Ba at 3.95 Å
Se ×8 at 0.6593 0.8407 0.8020; neighbours 1 In at 2.54 Å, 5 Ba at 3.16–3.49 Å
Se ×2 at 0.5000 0.5000 0.0000; neighbours 6 Ba at 3.23 Å
Volume 410.9 Å³ per formula unit, formation energy -512 kcal/mol

AgIO4
Space group I4_1/a (No. 88), 24 atoms in the conventional cell, origin choice 2
Cell: a = 5.352 Å, c = 11.941 Å
Ag ×4 at 0.5000 0.2500 0.3750; neighbours 8 O at 2.55–2.59 Å
I ×4 at 0.0000 0.2500 0.6250; neighbours 4 O at 1.78 Å
O ×16 at 0.2336 0.5999 0.4568; neighbours 1 I at 1.78 Å, 2 Ag at 2.55–2.59 Å
Volume 85.5 Å³ per formula unit, formation energy -23 kcal/mol